Relaxed crystal structures (computed, machine-learned potential, ±1.2 kcal/mol per atom)

### DyRhBi
Space group P-62m (No. 189), 9 atoms in the conventional cell
Cell: a = 7.553 Å, c = 3.913 Å
Dy ×3 at 0.6029 0.0000 0.5000
Bi ×3 at 0.2683 0.0000 0.0000
Rh ×2 at 0.6667 0.3333 0.0000
Rh ×1 at 0.0000 0.0000 0.5000
Volume 64.4 Å³ per formula unit, formation energy -60 kcal/mol

---

### CaPrMnSbO6
Space group F-43m (No. 216), 40 atoms in the conventional cell
Cell: a = 7.952 Å
Ca ×4 at 0.0000 0.5000 0.0000
Pr ×4 at 0.0000 0.5000 0.5000
Mn ×4 at 0.7500 0.7500 0.7500
Sb ×4 at 0.2500 0.7500 0.7500
O ×24 at 0.0069 0.7500 0.7500
Volume 125.7 Å³ per formula unit, formation energy -588 kcal/mol